# Crystal structures (computed, machine-learned potential, ±0.05 eV per atom)

### C4H12F30NO6SbTe6
Space group P-1 (No. 2), 120 atoms in the conventional cell
Cell: a = 9.844 Å, b = 10.159 Å, c = 18.274 Å, α = 99.17 °, β = 96.13 °, γ = 117.64 °
Sb: neighbours 6 O at 1.95 Å
Te: neighbours 5 F at 1.82 Å, 1 O at 1.84 Å
H: neighbours 1 C at 1.08 Å
C: neighbours 3 H at 1.08 Å, 1 N at 1.49 Å
N: neighbours 4 C at 1.49 Å
O: neighbours 1 Te at 1.84 Å, 1 Sb at 1.95 Å
F: neighbours 1 Te at 1.82 Å
Volume 781.8 Å³ per formula unit, formation energy -88.91 eV per formula unit

---

### C2H18F6N8O2Si
Space group P-1 (No. 2), 37 atoms in the conventional cell
Cell: a = 6.421 Å, b = 6.533 Å, c = 7.934 Å, α = 71.23 °, β = 82.72 °, γ = 89.35 °
Si ×1 at 0.0000 0.0000 0.0000
H ×2 at 0.1168 0.5362 0.6929
H ×2 at 0.2254 0.3685 0.0615
H ×2 at 0.1117 0.7855 0.6974
H ×2 at 0.2576 0.5943 0.0800
H ×2 at 0.1671 0.1787 0.6225
H ×2 at 0.2261 0.3088 0.3911
H ×2 at 0.2904 0.8595 0.3202
H ×2 at 0.4571 0.6307 0.7457
H ×2 at 0.5464 0.9104 0.2085
C ×2 at 0.4785 0.2380 0.5234
N ×2 at 0.1745 0.6890 0.6275
N ×2 at 0.2734 0.2467 0.5139
N ×2 at 0.3920 0.6874 0.6298
N ×2 at 0.4465 0.8397 0.3211
O ×2 at 0.2751 0.4413 0.1382
F ×2 at 0.0462 0.9886 0.2074
F ×2 at 0.1234 0.2447 0.9131
F ×2 at 0.2312 0.8822 0.9685
Volume 312.4 Å³ per formula unit, formation energy -35.41 eV per formula unit

---

### C6H21F5N2OSi
Space group P2_1/c (No. 14), 144 atoms in the conventional cell
Cell: a = 7.691 Å, b = 13.325 Å, c = 10.873 Å, β = 97.00 °
Si ×4 at 0.1881 0.4286 0.1928
H ×4 at 0.4699 0.6012 0.3680
H ×4 at 0.4363 0.5465 0.1462
H ×4 at 0.3952 0.2112 0.1105
H ×4 at 0.4046 0.9448 0.1783
H ×4 at 0.3461 0.4826 0.0129
H ×4 at 0.4329 0.8185 0.4833
H ×4 at 0.3905 0.3808 0.4900
H ×4 at 0.3377 0.7160 0.1800
H ×4 at 0.2710 0.9505 0.0324
H ×4 at 0.2695 0.0994 0.2342
H ×4 at 0.2962 0.8905 0.3721
H ×4 at 0.2516 0.2434 0.3318
H ×4 at 0.2309 0.1630 0.4309
H ×4 at 0.2235 0.7712 0.4175
H ×4 at 0.1715 0.9336 0.1716
H ×4 at 0.1543 0.6498 0.2267
H ×4 at 0.0919 0.5954 0.0153
H ×4 at 0.1192 0.7483 0.1166
H ×4 at 0.0807 0.1944 0.1001
H ×4 at 0.0850 0.3983 0.4823
H ×4 at 0.9878 0.0729 0.1201
C ×4 at 0.4060 0.1318 0.0896
C ×4 at 0.3130 0.5207 0.0956
C ×4 at 0.2786 0.9683 0.1306
C ×4 at 0.2988 0.8378 0.4481
C ×4 at 0.2063 0.6875 0.1508
C ×4 at 0.0897 0.1145 0.0814
N ×4 at 0.2620 0.0786 0.1416
N ×4 at 0.2177 0.6142 0.0498
O ×4 at 0.2982 0.1795 0.3636
F ×4 at 0.3728 0.3585 0.2179
F ×4 at 0.2441 0.4939 0.3260
F ×4 at 0.1217 0.3579 0.0607
F ×4 at 0.0851 0.3431 0.2744
F ×4 at 0.9975 0.4941 0.1640
Volume 276.5 Å³ per formula unit, formation energy -28.82 eV per formula unit